# Crystal structure (computed, machine-learned potential, ±0.7 kcal/mol per atom)

Rb2LuSi4O10F
Space group P2_1/m (No. 11), 72 atoms in the conventional cell
Cell: a = 11.618 Å, b = 8.481 Å, c = 11.796 Å, β = 111.76 °
Rb ×2; neighbours 9 O at 2.91–3.36 Å, 1 F at 2.95 Å
Rb ×2; neighbours 11 O at 2.87–3.67 Å
Rb ×2; neighbours 9 O at 2.89–3.43 Å, 1 F at 2.96 Å
Rb ×2; neighbours 9 O at 2.93–3.73 Å, 1 F at 3.08 Å
Lu ×4; neighbours 2 F at 2.15–2.19 Å, 4 O at 2.17–2.20 Å
Si ×4; neighbours 4 O at 1.58–1.64 Å
Si ×4; neighbours 4 O at 1.58–1.64 Å
Si ×4; neighbours 4 O at 1.57–1.64 Å
Si ×4; neighbours 4 O at 1.58–1.64 Å
O ×2; neighbours 2 Si at 1.62 Å, 1 Rb at 3.73 Å
O ×2; neighbours 2 Si at 1.64 Å, 2 Rb at 2.97–3.30 Å
O ×4; neighbours 2 Si at 1.64 Å, 2 Rb at 3.00–3.44 Å
O ×4; neighbours 2 Si at 1.63 Å, 2 Rb at 2.92–3.36 Å
O ×2; neighbours 2 Si at 1.63 Å, 2 Rb at 3.43–3.67 Å
O ×4; neighbours 2 Si at 1.63 Å, 2 Rb at 2.89–3.36 Å
O ×4; neighbours 2 Si at 1.64 Å, 2 Rb at 2.87–3.21 Å
O ×2; neighbours 2 Si at 1.63 Å, 1 Rb at 2.91 Å
O ×4; neighbours 1 Si at 1.58 Å, 1 Lu at 2.17 Å, 2 Rb at 2.91–3.04 Å
O ×4; neighbours 1 Si at 1.58 Å, 1 Lu at 2.20 Å, 2 Rb at 2.89–2.91 Å
O ×4; neighbours 1 Si at 1.58 Å, 1 Lu at 2.20 Å, 2 Rb at 2.93–3.04 Å
O ×4; neighbours 1 Si at 1.57 Å, 1 Lu at 2.17 Å, 2 Rb at 3.12–3.37 Å
F ×2; neighbours 2 Lu at 2.19 Å, 2 Rb at 2.95 Å
F ×2; neighbours 2 Lu at 2.15 Å, 1 Rb at 3.08 Å
Volume 269.9 Å³ per formula unit, formation energy -1356 kcal/mol

# Crystal structures (±0.05 eV/atom)

### Li8Te2O9
Space group P-1 (No. 2), 76 atoms in the conventional cell
Cell: a = 5.946 Å, b = 9.108 Å, c = 15.315 Å, α = 86.25 °, β = 80.95 °, γ = 71.04 °
Li ×2; neighbours 5 O at 1.96–2.35 Å
Li ×2; neighbours 6 O at 2.01–2.36 Å
Li ×2; neighbours 5 O at 2.03–2.37 Å
Li ×2; neighbours 6 O at 2.06–2.29 Å
Li ×2; neighbours 5 O at 1.98–2.16 Å
Li ×2; neighbours 4 O at 1.98–2.15 Å
Li ×2; neighbours 5 O at 1.94–2.20 Å
Li ×2; neighbours 5 O at 1.97–2.27 Å
Li ×2; neighbours 5 O at 1.96–2.31 Å
Li ×2; neighbours 5 O at 2.03–2.20 Å
Li ×2; neighbours 4 O at 1.91–2.14 Å
Li ×2; neighbours 4 O at 1.90–2.01 Å
Li ×2; neighbours 5 O at 1.92–2.43 Å
Li ×2; neighbours 6 O at 2.04–2.29 Å
Li ×2; neighbours 5 O at 1.95–2.27 Å
Li ×2; neighbours 5 O at 1.88–2.43 Å
Te ×2; neighbours 6 O at 1.90–1.96 Å
Te ×2; neighbours 4 O at 1.89–2.42 Å
Te ×2; neighbours 3 O at 1.89 Å
Te ×2; neighbours 6 O at 1.91–1.93 Å
O ×2; neighbours 1 Te at 1.93 Å, 5 Li at 2.05–2.23 Å
O ×2; neighbours 1 Te at 1.92 Å, 5 Li at 2.04–2.35 Å
O ×2; neighbours 1 Te at 1.92 Å, 5 Li at 1.96–2.37 Å
O ×2; neighbours 1 Te at 1.91 Å, 5 Li at 2.01–2.16 Å
O ×2; neighbours 1 Te at 1.90 Å, 4 Li at 2.04–2.27 Å
O ×2; neighbours 1 Te at 1.89 Å, 5 Li at 1.98–2.36 Å
O ×2; neighbours 1 Te at 1.91 Å, 5 Li at 1.94–2.28 Å
O ×2; neighbours 2 Te at 1.91–2.42 Å, 3 Li at 1.99–2.20 Å
O ×2; neighbours 1 Te at 1.96 Å, 4 Li at 1.97–2.27 Å
O ×2; neighbours 1 Te at 1.92 Å, 3 Li at 2.01–2.16 Å
O ×2; neighbours 1 Te at 1.95 Å, 4 Li at 2.01–2.25 Å
O ×2; neighbours 1 Te at 1.90 Å, 5 Li at 1.97–2.29 Å
O ×2; neighbours 5 Li at 1.91–2.27 Å, 1 Te at 1.93 Å
O ×2; neighbours 1 Te at 1.92 Å, 4 Li at 2.00–2.31 Å
O ×2; neighbours 1 Te at 1.90 Å, 5 Li at 1.99–2.43 Å
O ×2; neighbours 1 Te at 1.91 Å, 5 Li at 1.95–2.14 Å
O ×2; neighbours 4 Li at 1.88–2.43 Å, 1 Te at 1.89 Å
O ×2; neighbours 4 Li at 1.90–2.09 Å, 1 Te at 1.91 Å
Volume 193.7 Å³ per formula unit, formation energy -1.926 eV/atom

---

### CaLaCd2
Space group Fm-3m (No. 225), 16 atoms in the conventional cell
Cell: a = 7.711 Å
Ca ×4; neighbours 8 Cd at 3.34 Å, 6 La at 3.86 Å
La ×4; neighbours 8 Cd at 3.34 Å, 6 Ca at 3.86 Å
Cd ×8; neighbours 4 La at 3.34 Å, 4 Ca at 3.34 Å
Volume 114.6 Å³ per formula unit, formation energy -0.363 eV/atom

---

### CdH12B6N4O10
Space group Fdd2 (No. 43), 264 atoms in the conventional cell
Cell: a = 9.683 Å, b = 23.399 Å, c = 8.815 Å
Cd ×8; neighbours 2 N at 2.26 Å, 4 O at 2.33–2.53 Å
B ×16; neighbours 4 O at 1.46–1.49 Å
B ×16; neighbours 3 O at 1.36 Å
B ×16; neighbours 3 O at 1.44–1.47 Å, 1 N at 1.59 Å
H ×16; neighbours 1 N at 1.02 Å
H ×16; neighbours 1 N at 1.03 Å
H ×16; neighbours 1 N at 1.02 Å
H ×16; neighbours 1 N at 1.02 Å
H ×16; neighbours 1 N at 1.01 Å
H ×16; neighbours 1 N at 1.02 Å
N ×16; neighbours 3 H at 1.02 Å, 1 B at 1.59 Å
N ×16; neighbours 3 H at 1.01 Å, 1 Cd at 2.26 Å
O ×16; neighbours 2 B at 1.46 Å, 1 Cd at 2.33 Å
O ×16; neighbours 2 B at 1.36–1.46 Å
O ×16; neighbours 2 B at 1.44–1.46 Å
O ×16; neighbours 2 B at 1.37–1.49 Å, 1 Cd at 2.53 Å
O ×16; neighbours 2 B at 1.37–1.47 Å
Volume 249.7 Å³ per formula unit, formation energy -1.527 eV/atom

---

### CaEr4Zr4O14
Space group P1 (No. 1), 23 atoms in the conventional cell
Cell: a = 3.661 Å, b = 7.681 Å, c = 10.856 Å, α = 96.24 °, β = 98.13 °, γ = 90.10 °
Ca ×1; neighbours 7 O at 2.10–2.94 Å
Er ×1; neighbours 5 O at 2.08–2.47 Å
Er ×1; neighbours 6 O at 2.27–2.77 Å
Er ×1; neighbours 6 O at 2.21–2.83 Å
Er ×1; neighbours 7 O at 2.27–2.54 Å
Zr ×1; neighbours 6 O at 2.00–2.24 Å
Zr ×1; neighbours 8 O at 2.02–2.80 Å
Zr ×1; neighbours 7 O at 2.10–2.37 Å
Zr ×1; neighbours 8 O at 2.13–2.90 Å
O ×1; neighbours 1 Zr at 2.05 Å, 2 Er at 2.16–2.21 Å
O ×1; neighbours 3 Er at 2.08–2.77 Å, 1 Zr at 2.24 Å, 1 Ca at 2.47 Å
O ×1; neighbours 2 Zr at 2.13–2.20 Å, 2 Er at 2.27–2.33 Å
O ×1; neighbours 4 Zr at 2.02–2.90 Å
O ×1; neighbours 3 Zr at 2.21–2.37 Å, 1 Er at 2.27 Å
O ×1; neighbours 3 Zr at 2.16–2.24 Å, 1 Er at 2.27 Å
O ×1; neighbours 3 Zr at 2.12–2.32 Å, 1 Er at 2.37 Å
O ×1; neighbours 3 Zr at 2.00–2.20 Å
O ×1; neighbours 2 Zr at 2.10–2.15 Å, 2 Er at 2.31 Å
O ×1; neighbours 1 Zr at 2.08 Å, 2 Ca at 2.27 Å, 2 Er at 2.47–2.54 Å
O ×1; neighbours 1 Ca at 2.10 Å, 4 Er at 2.35–2.83 Å
O ×1; neighbours 1 Zr at 2.22 Å, 3 Er at 2.22–2.30 Å, 1 Ca at 2.94 Å
O ×1; neighbours 2 Zr at 2.24–2.80 Å, 2 Er at 2.29–2.39 Å, 2 Ca at 2.33–2.38 Å
O ×1; neighbours 3 Zr at 2.22–2.34 Å, 1 Er at 2.27 Å
Volume 300.4 Å³ per formula unit, formation energy -3.505 eV/atom